# Relaxed crystal structures (calculated, machine-learned potential, ±1.2 kcal/mol per atom)

Co3B7IO13
Space group Pca2_1 (No. 29), 96 atoms in the conventional cell
Cell: a = 8.577 Å, b = 8.548 Å, c = 12.124 Å
Co ×4 at 0.7420 0.2522 0.0036; neighbours 4 O at 2.01–2.09 Å, 2 I at 2.78–3.28 Å
Co ×4 at 0.9946 0.0212 0.7732; neighbours 4 O at 2.05–2.08 Å, 2 I at 2.81–3.23 Å
Co ×4 at 0.9928 0.4783 0.7710; neighbours 4 O at 2.03–2.08 Å, 2 I at 2.81–3.26 Å
B ×4 at 0.0001 0.0027 0.0203; neighbours 4 O at 1.46–1.49 Å
B ×4 at 0.7561 0.7530 0.7681; neighbours 4 O at 1.45–1.49 Å
B ×4 at 0.0003 0.4974 0.0199; neighbours 4 O at 1.46–1.49 Å
B ×4 at 0.7550 0.5980 0.9408; neighbours 4 O at 1.45–1.55 Å
B ×4 at 0.7551 0.9035 0.9410; neighbours 4 O at 1.44–1.56 Å
B ×4 at 0.9056 0.7503 0.0933; neighbours 4 O at 1.44–1.55 Å
B ×4 at 0.0510 0.2496 0.1185; neighbours 3 O at 1.37 Å
I ×4 at 0.7580 0.2488 0.7743; neighbours 6 Co at 2.78–3.28 Å
O ×4 at 0.7690 0.7501 0.0099; neighbours 3 B at 1.55 Å
O ×4 at 0.8346 0.0265 0.9997; neighbours 2 B at 1.44 Å, 1 Co at 2.09 Å
O ×4 at 0.9133 0.5428 0.9219; neighbours 2 B at 1.46 Å, 1 Co at 2.03 Å
O ×4 at 0.8297 0.8726 0.8358; neighbours 2 B at 1.45 Å, 1 Co at 2.05 Å
O ×4 at 0.6667 0.4818 0.0015; neighbours 2 B at 1.45 Å, 1 Co at 2.07 Å
O ×4 at 0.5915 0.9425 0.9260; neighbours 2 B at 1.45 Å, 1 Co at 2.05 Å
O ×4 at 0.6788 0.6370 0.8378; neighbours 2 B at 1.45 Å, 1 Co at 2.04 Å
O ×4 at 0.8786 0.6706 0.7033; neighbours 2 B at 1.37–1.49 Å, 1 Co at 2.08 Å
O ×4 at 0.0423 0.0897 0.1224; neighbours 2 B at 1.37–1.49 Å, 1 Co at 2.08 Å
O ×4 at 0.0325 0.8374 0.0417; neighbours 2 B at 1.46 Å, 1 Co at 2.01 Å
O ×4 at 0.8584 0.8257 0.1952; neighbours 2 B at 1.45 Å, 1 Co at 2.05 Å
O ×4 at 0.9502 0.5902 0.1144; neighbours 2 B at 1.44–1.46 Å, 1 Co at 2.05 Å
O ×4 at 0.9628 0.3302 0.0430; neighbours 2 B at 1.37–1.49 Å, 1 Co at 2.06 Å
Volume 222.2 Å³ per formula unit, formation energy -1286 kcal/mol

---

Co3B7IO13
Space group Pca2_1 (No. 29), 96 atoms in the conventional cell
Cell: a = 9.097 Å, b = 8.386 Å, c = 12.601 Å
Co ×4 at 0.7400 0.1814 0.7302; neighbours 5 O at 1.87–2.48 Å
Co ×4 at 0.2634 0.1930 0.2338; neighbours 4 O at 1.88–2.25 Å, 1 I at 2.79 Å
Co ×4 at 0.9711 0.4774 0.5274; neighbours 4 O at 2.04–2.23 Å, 1 I at 3.04 Å
B ×4 at 0.4859 0.1698 0.5597; neighbours 4 O at 1.41–1.53 Å
B ×4 at 0.7294 0.2178 0.4788; neighbours 4 O at 1.36–1.65 Å
B ×4 at 0.4967 0.9910 0.2238; neighbours 4 O at 1.39–1.52 Å
B ×4 at 0.8512 0.9800 0.4142; neighbours 4 O at 1.41–1.55 Å
B ×4 at 0.7683 0.4586 0.8759; neighbours 2 O at 1.31–1.33 Å, 1 I at 2.19 Å
B ×4 at 0.7496 0.7271 0.9817; neighbours 4 O at 1.43–1.55 Å
B ×4 at 0.5084 0.1572 0.0570; neighbours 4 O at 1.46–1.55 Å
I ×4 at 0.9284 0.5515 0.7619; neighbours 1 B at 2.19 Å, 2 Co at 2.79–3.04 Å
O ×4 at 0.4460 0.8554 0.1588; neighbours 2 B at 1.41–1.48 Å, 1 Co at 1.94 Å
O ×4 at 0.8512 0.9941 0.7317; neighbours 1 B at 1.39 Å, 2 Co at 1.87–1.88 Å
O ×4 at 0.4096 0.2738 0.0006; neighbours 2 B at 1.48–1.51 Å, 1 Co at 2.05 Å
O ×4 at 0.7165 0.5506 0.9535; neighbours 2 B at 1.33–1.55 Å, 1 Co at 2.04 Å
O ×4 at 0.5823 0.2878 0.5044; neighbours 2 B at 1.50 Å, 1 Co at 2.23 Å
O ×4 at 0.2751 0.9382 0.9507; neighbours 2 B at 1.36–1.41 Å
O ×4 at 0.2327 0.6922 0.8653; neighbours 2 B at 1.31–1.65 Å, 1 Co at 2.01 Å
O ×4 at 0.9116 0.0403 0.3182; neighbours 2 B at 1.42–1.44 Å, 1 Co at 2.13 Å
O ×4 at 0.0475 0.1411 0.6648; neighbours 2 B at 1.46–1.52 Å, 1 Co at 1.98 Å
O ×4 at 0.6616 0.7565 0.0744; neighbours 2 B at 1.44–1.49 Å, 1 Co at 2.25 Å
O ×4 at 0.6513 0.2568 0.0567; neighbours 2 B at 1.50–1.55 Å, 2 Co at 2.19–2.48 Å
O ×4 at 0.8083 0.8134 0.3933; neighbours 2 B at 1.43–1.48 Å, 1 Co at 2.05 Å
O ×4 at 0.4630 0.0070 0.5070; neighbours 3 B at 1.53–1.55 Å
Volume 240.3 Å³ per formula unit, formation energy -1153 kcal/mol

---

Co20In3B6
Space group Fm-3m (No. 225), 116 atoms in the conventional cell
Cell: a = 10.633 Å
In ×4 at 0.0000 0.5000 0.0000; neighbours 12 Co at 2.59 Å
In ×8 at 0.2500 0.7500 0.7500; neighbours 16 Co at 2.51–2.90 Å
Co ×32 at 0.8865 0.3865 0.6135; neighbours 3 B at 2.07 Å, 12 Co at 2.41–3.41 Å, 1 In at 2.51 Å
Co ×48 at 0.1725 0.1725 0.5000; neighbours 2 B at 2.14 Å, 9 Co at 2.33–2.65 Å, 3 In at 2.59–2.90 Å
B ×24 at 0.0000 0.5000 0.7241; neighbours 8 Co at 2.07–2.14 Å
Volume 300.6 Å³ per formula unit, formation energy -75 kcal/mol

---

Co22InB6
Space group Fm-3m (No. 225), 116 atoms in the conventional cell
Cell: a = 10.481 Å
In ×4 at 0.5000 0.0000 0.5000; neighbours 12 Co at 2.57 Å
Co ×8 at 0.2500 0.2500 0.7500; neighbours 16 Co at 2.37–2.86 Å
Co ×32 at 0.8808 0.8808 0.6192; neighbours 3 B at 2.07 Å, 10 Co at 2.37–2.57 Å
Co ×48 at 0.6732 0.1732 0.5000; neighbours 2 B at 2.12 Å, 11 Co at 2.28–2.86 Å, 1 In at 2.57 Å
B ×24 at 0.0000 0.0000 0.7229; neighbours 8 Co at 2.07–2.12 Å
Volume 287.8 Å³ per formula unit, formation energy -64 kcal/mol